## Crystal structures (computed, ±3 kJ/mol per atom)

### Si5O8
Space group P1 (No. 1), 26 atoms in the conventional cell
Cell: a = 6.573 Å, b = 6.585 Å, c = 12.251 Å, α = 104.47 °, β = 94.38 °, γ = 109.24 °
Si ×1 at 0.7255 0.8854 0.6188; neighbours 4 O at 1.59–1.66 Å, 1 Si at 2.35 Å
Si ×1 at 0.7595 0.4741 0.9364; neighbours 4 O at 1.60 Å
Si ×1 at 0.3573 0.6341 0.4237; neighbours 3 O at 1.62–1.63 Å, 1 Si at 2.31 Å
Si ×1 at 0.1741 0.8115 0.8855; neighbours 2 O at 1.64 Å
Si ×1 at 0.3774 0.8494 0.2989; neighbours 3 O at 1.59–1.68 Å, 2 Si at 2.31–2.34 Å
Si ×1 at 0.5310 0.7827 0.0587; neighbours 4 O at 1.60 Å
Si ×1 at 0.1947 0.9524 0.5910; neighbours 3 O at 1.61–1.64 Å, 1 Si at 2.31 Å
Si ×1 at 0.2685 0.1418 0.3940; neighbours 4 O at 1.60–1.66 Å, 1 Si at 2.34 Å
Si ×1 at 0.9529 0.1844 0.0564; neighbours 2 O at 1.63 Å
Si ×1 at 0.5218 0.0824 0.7162; neighbours 3 O at 1.59–1.68 Å, 2 Si at 2.31–2.35 Å
O ×1 at 0.5859 0.8595 0.7248; neighbours 2 Si at 1.66–1.68 Å
O ×1 at 0.8997 0.3663 0.0013; neighbours 2 Si at 1.61–1.63 Å
O ×1 at 0.6992 0.1289 0.6260; neighbours 2 Si at 1.65–1.67 Å
O ×1 at 0.3129 0.7283 0.9705; neighbours 2 Si at 1.61–1.64 Å
O ×1 at 0.1922 0.1233 0.5148; neighbours 2 Si at 1.62–1.64 Å
O ×1 at 0.4662 0.7858 0.1830; neighbours 2 Si at 1.59–1.61 Å
O ×1 at 0.5066 0.1100 0.3852; neighbours 2 Si at 1.65 Å
O ×1 at 0.1456 0.9036 0.2898; neighbours 2 Si at 1.66–1.68 Å
O ×1 at 0.5797 0.2819 0.8321; neighbours 2 Si at 1.59–1.61 Å
O ×1 at 0.5971 0.6961 0.4992; neighbours 2 Si at 1.62–1.63 Å
O ×1 at 0.9707 0.8944 0.6426; neighbours 2 Si at 1.59–1.61 Å
O ×1 at 0.6308 0.5887 0.0229; neighbours 2 Si at 1.60 Å
O ×1 at 0.2504 0.3635 0.3700; neighbours 2 Si at 1.60–1.62 Å
O ×1 at 0.9205 0.6588 0.8859; neighbours 2 Si at 1.62–1.64 Å
O ×1 at 0.2038 0.7207 0.5080; neighbours 2 Si at 1.63 Å
O ×1 at 0.7076 0.0237 0.0643; neighbours 2 Si at 1.61–1.64 Å
Volume 238.7 Å³ per formula unit, formation energy −3248 kJ/mol

### SiO2
Space group C2 (No. 5), 24 atoms in the conventional cell
Cell: a = 6.762 Å, b = 8.234 Å, c = 7.050 Å, β = 117.61 °
Si ×4 at 0.7940 0.0038 0.2744; neighbours 4 O at 1.60–1.62 Å
Si ×4 at 0.3771 0.8151 0.1110; neighbours 4 O at 1.60–1.63 Å
O ×4 at 0.2118 0.1982 0.7637; neighbours 2 Si at 1.60–1.62 Å
O ×4 at 0.1791 0.9126 0.9163; neighbours 2 Si at 1.62 Å
O ×2 at 0.5000 0.4589 0.5000; neighbours 2 Si at 1.60 Å
O ×4 at 0.5619 0.9455 0.2687; neighbours 2 Si at 1.62 Å
O ×2 at 0.5000 0.7105 0.0000; neighbours 2 Si at 1.63 Å
Volume 43.5 Å³ per formula unit, formation energy −894 kJ/mol

### SiO2
Space group Pn-3m (No. 224), 144 atoms in the conventional cell, origin choice 2
Cell: a = 12.470 Å
Si ×48 at 0.4390 0.2645 0.9044; neighbours 4 O at 1.56–1.69 Å
O ×24 at 0.3324 0.8324 0.0000; neighbours 2 Si at 1.69 Å
O ×24 at 0.3152 0.6007 0.1848; neighbours 2 Si at 1.67 Å
O ×24 at 0.5281 0.9719 0.7626; neighbours 2 Si at 1.63 Å
O ×24 at 0.6328 0.1328 0.5000; neighbours 2 Si at 1.56 Å
Volume 40.4 Å³ per formula unit, formation energy −773 kJ/mol